# Relaxed crystal structures (computed, ±0.05 eV/atom)

### CsNa2Bi
Space group C2 (No. 5), 8 atoms in the conventional cell
Cell: a = 9.906 Å, b = 5.734 Å, c = 5.739 Å, β = 124.99 °
Cs ×2 at 0.5000 0.7501 0.0000; neighbours 8 Na at 3.51 Å, 6 Bi at 4.06 Å, 12 Cs at 5.72–5.75 Å
Na ×4 at 0.2500 0.7514 0.2524; neighbours 4 Bi at 3.49–3.54 Å, 4 Cs at 3.51 Å, 6 Na at 4.04–4.08 Å
Bi ×2 at 0.5000 0.2498 0.5000; neighbours 8 Na at 3.49–3.54 Å, 6 Cs at 4.06 Å
Volume 133.5 Å³ per formula unit, formation energy -0.451 eV/atom

### HoCoGa
Space group Pnma (No. 62), 12 atoms in the conventional cell
Cell: a = 7.005 Å, b = 4.349 Å, c = 6.849 Å
Ho ×4 at 0.5195 0.7500 0.8056; neighbours 6 Co at 2.80–3.48 Å, 6 Ga at 2.98–3.08 Å, 8 Ho at 3.45–4.73 Å
Ga ×4 at 0.6966 0.7500 0.3940; neighbours 4 Co at 2.47–2.50 Å, 6 Ho at 2.98–3.08 Å
Co ×4 at 0.3469 0.7500 0.4366; neighbours 4 Ga at 2.47–2.50 Å, 6 Ho at 2.80–3.48 Å, 2 Co at 3.18 Å
Volume 52.2 Å³ per formula unit, formation energy -0.567 eV/atom

### Ca8Zn3CoSi8O28
Space group P-4 (No. 81), 48 atoms in the conventional cell
Cell: a = 11.030 Å, c = 4.978 Å
Ca ×4 at 0.2501 0.0822 0.0038; neighbours 8 O at 2.39–2.71 Å
Ca ×4 at 0.7503 0.5823 0.0028; neighbours 8 O at 2.39–2.71 Å
Zn ×2 at 0.5000 0.0000 0.5003; neighbours 4 O at 1.93 Å
Zn ×1 at 0.0000 0.0000 0.5000; neighbours 4 O at 1.93 Å
Co ×1 at 0.5000 0.5000 0.5000; neighbours 4 O at 1.94 Å
Si ×4 at 0.2499 0.8906 0.4337; neighbours 4 O at 1.59–1.66 Å
Si ×4 at 0.7505 0.3904 0.4323; neighbours 4 O at 1.59–1.66 Å
O ×4 at 0.2498 0.2495 0.6850; neighbours 2 Si at 1.66 Å, 2 Ca at 2.43 Å
O ×4 at 0.3662 0.9478 0.2799; neighbours 1 Si at 1.62 Å, 1 Zn at 1.93 Å, 2 Ca at 2.39–2.65 Å
O ×4 at 0.8667 0.4477 0.2784; neighbours 1 Si at 1.62 Å, 1 Zn at 1.93 Å, 2 Ca at 2.39–2.65 Å
O ×4 at 0.5524 0.6344 0.7226; neighbours 1 Si at 1.62 Å, 1 Co at 1.94 Å, 2 Ca at 2.39–2.65 Å
O ×4 at 0.0515 0.1340 0.7201; neighbours 1 Si at 1.62 Å, 1 Zn at 1.93 Å, 2 Ca at 2.39–2.67 Å
O ×4 at 0.2500 0.8909 0.7539; neighbours 1 Si at 1.59 Å, 3 Ca at 2.45–2.70 Å
O ×4 at 0.7499 0.3915 0.7524; neighbours 1 Si at 1.59 Å, 3 Ca at 2.45–2.71 Å
Volume 605.6 Å³ per formula unit, formation energy -3.117 eV/atom

### NaNbO3
Space group Cm (No. 8), 10 atoms in the conventional cell
Cell: a = 5.567 Å, b = 5.548 Å, c = 3.991 Å, β = 90.70 °
Na ×2 at 0.5245 0.5000 0.9510; neighbours 10 O at 2.49–3.00 Å
Nb ×2 at 0.0144 0.5000 0.4784; neighbours 6 O at 1.85–2.16 Å
O ×4 at 0.2376 0.7531 0.5269; neighbours 2 Nb at 1.88–2.07 Å, 3 Na at 2.49–2.92 Å
O ×2 at 0.9878 0.5000 0.0166; neighbours 2 Nb at 1.85–2.16 Å, 4 Na at 2.59–3.00 Å
Volume 61.6 Å³ per formula unit, formation energy -2.702 eV/atom

### NaSbF6
Space group Fm-3m (No. 225), 32 atoms in the conventional cell
Cell: a = 8.263 Å
Na ×4 at 0.0000 0.0000 0.0000; neighbours 6 F at 2.26 Å
Sb ×4 at 0.0000 0.0000 0.5000; neighbours 6 F at 1.87 Å
F ×24 at 0.0000 0.2732 0.0000; neighbours 1 Sb at 1.87 Å, 1 Na at 2.26 Å
Volume 141.0 Å³ per formula unit, formation energy -2.685 eV/atom

### SrPt3O4
Space group Pm-3n (No. 223), 16 atoms in the conventional cell
Cell: a = 5.832 Å
Sr ×2 at 0.5000 0.5000 0.5000; neighbours 8 O at 2.53 Å
Pt ×6 at 0.5000 0.0000 0.7500; neighbours 4 O at 2.06 Å
O ×8 at 0.7500 0.7500 0.7500; neighbours 3 Pt at 2.06 Å, 2 Sr at 2.53 Å
Volume 99.2 Å³ per formula unit, formation energy -1.176 eV/atom

### CaAl2Si6O20
Space group P2_1 (No. 4), 58 atoms in the conventional cell
Cell: a = 7.216 Å, b = 15.954 Å, c = 7.317 Å, β = 111.67 °
Ca ×2 at 0.1104 0.7734 0.0858; neighbours 8 O at 2.33–3.02 Å
Al ×2 at 0.2324 0.8663 0.5847; neighbours 4 O at 1.72–1.77 Å
Al ×2 at 0.5565 0.6112 0.1953; neighbours 4 O at 1.73–1.78 Å
Si ×2 at 0.8854 0.5500 0.5980; neighbours 4 O at 1.59–1.65 Å
Si ×2 at 0.8259 0.8600 0.6419; neighbours 4 O at 1.59–1.64 Å
Si ×2 at 0.4670 0.7339 0.4599; neighbours 4 O at 1.60–1.62 Å
Si ×2 at 0.6385 0.9268 0.9093; neighbours 4 O at 1.60–1.68 Å
Si ×2 at 0.6190 0.6053 0.7987; neighbours 4 O at 1.59–1.62 Å
Si ×2 at 0.7168 0.9844 0.3047; neighbours 4 O at 1.60–1.62 Å
O ×2 at 0.1615 0.9519 0.4315; neighbours 1 Si at 1.60 Å, 1 Al at 1.72 Å
O ×2 at 0.0488 0.8321 0.6744; neighbours 1 Si at 1.60 Å, 1 Al at 1.77 Å, 1 Ca at 3.02 Å
O ×2 at 0.2716 0.7917 0.4240; neighbours 1 Si at 1.62 Å, 1 Al at 1.77 Å, 1 Ca at 2.33 Å
O ×2 at 0.4428 0.8731 0.7968; neighbours 1 Si at 1.60 Å, 1 Al at 1.73 Å
O ×2 at 0.8344 0.5904 0.7818; neighbours 2 Si at 1.62–1.65 Å
O ×2 at 0.7695 0.6018 0.4039; neighbours 1 Si at 1.59 Å, 1 Al at 1.73 Å
O ×2 at 0.1284 0.5599 0.6748; neighbours 2 Si at 1.61–1.64 Å
O ×2 at 0.6708 0.7871 0.5387; neighbours 2 Si at 1.60 Å
O ×2 at 0.8233 0.8800 0.8609; neighbours 2 Si at 1.64–1.68 Å, 1 Ca at 2.72 Å
O ×2 at 0.7655 0.9444 0.5182; neighbours 2 Si at 1.59 Å
O ×2 at 0.4829 0.6630 0.6191; neighbours 2 Si at 1.60 Å
O ×2 at 0.4196 0.6964 0.2418; neighbours 1 Si at 1.62 Å, 1 Al at 1.78 Å, 1 Ca at 2.43 Å
O ×2 at 0.3962 0.5245 0.1384; neighbours 1 Si at 1.60 Å, 1 Al at 1.75 Å
O ×2 at 0.7218 0.9132 0.1481; neighbours 2 Si at 1.62–1.64 Å
O ×2 at 0.6384 0.6423 0.0073; neighbours 1 Si at 1.59 Å, 1 Al at 1.76 Å
O ×2 at 0.5100 0.5155 0.7682; neighbours 2 Si at 1.60 Å
O ×2 at 0.8273 0.7596 0.2087; neighbours 1 Ca at 2.53 Å
O ×2 at 0.2164 0.7092 0.8283; neighbours 1 Ca at 2.50 Å
O ×2 at 0.2137 0.9157 0.9981; neighbours 1 Ca at 2.55 Å
O ×2 at 0.0422 0.6163 0.1498; neighbours 1 Ca at 2.63 Å
Volume 391.4 Å³ per formula unit, formation energy -2.441 eV/atom

### Li3Mn3P4O16
Space group Pc (No. 7), 52 atoms in the conventional cell
Cell: a = 10.777 Å, b = 5.848 Å, c = 9.516 Å, β = 115.65 °
Li ×2 at 0.4303 0.5039 0.5018; neighbours 4 O at 1.92–2.09 Å
Li ×2 at 0.2650 0.5231 0.6227; neighbours 6 O at 2.00–2.26 Å
Li ×2 at 0.0198 0.2624 0.4990; neighbours 6 O at 1.91–2.40 Å
Mn ×2 at 0.2268 0.0008 0.3333; neighbours 6 O at 1.86–2.25 Å
Mn ×2 at 0.7191 0.0037 0.8943; neighbours 6 O at 1.84–2.29 Å
Mn ×2 at 0.7843 0.4972 0.1680; neighbours 6 O at 1.85–2.22 Å
P ×2 at 0.0931 0.4856 0.2560; neighbours 4 O at 1.49–1.57 Å
P ×2 at 0.4072 0.0097 0.6444; neighbours 4 O at 1.53–1.55 Å
P ×2 at 0.5981 0.5049 0.8454; neighbours 4 O at 1.49–1.57 Å
P ×2 at 0.9095 0.9898 0.2503; neighbours 4 O at 1.52–1.56 Å
O ×2 at 0.1620 0.2780 0.2173; neighbours 1 P at 1.55 Å, 1 Mn at 1.92 Å, 1 Li at 2.06 Å
O ×2 at 0.1594 0.6937 0.2154; neighbours 1 P at 1.54 Å, 2 Li at 1.97–2.13 Å, 1 Mn at 2.08 Å
O ×2 at 0.0612 0.9967 0.3654; neighbours 1 P at 1.52 Å, 1 Mn at 1.94 Å, 1 Li at 2.17 Å
O ×2 at 0.1017 0.4833 0.4165; neighbours 1 P at 1.49 Å, 2 Li at 1.91–2.00 Å
O ×2 at 0.6185 0.5032 0.6950; neighbours 1 P at 1.54 Å, 1 Mn at 1.91 Å, 1 Li at 2.07 Å
O ×2 at 0.3480 0.2204 0.5427; neighbours 1 P at 1.53 Å, 2 Li at 2.00–2.26 Å, 1 Mn at 2.25 Å
O ×2 at 0.3411 0.8052 0.5329; neighbours 1 P at 1.55 Å, 2 Li at 2.09–2.18 Å, 1 Mn at 2.10 Å
O ×2 at 0.5658 0.0011 0.7052; neighbours 1 P at 1.55 Å, 1 Mn at 1.84 Å
O ×2 at 0.4498 0.5061 0.8110; neighbours 1 P at 1.49 Å, 2 Li at 1.92–2.02 Å
O ×2 at 0.6772 0.3025 0.9559; neighbours 1 P at 1.57 Å, 2 Mn at 1.96–2.16 Å
O ×2 at 0.6781 0.7063 0.9538; neighbours 1 P at 1.56 Å, 2 Mn at 1.94–2.22 Å
O ×2 at 0.3787 0.0016 0.7881; neighbours 1 P at 1.53 Å, 1 Mn at 1.86 Å
O ×2 at 0.8888 0.9915 0.0813; neighbours 1 P at 1.53 Å, 1 Mn at 1.92 Å, 1 Li at 2.40 Å
O ×2 at 0.9391 0.4953 0.1308; neighbours 1 P at 1.57 Å, 1 Mn at 1.85 Å, 1 Li at 2.30 Å
O ×2 at 0.8341 0.7882 0.2840; neighbours 1 P at 1.54 Å, 2 Mn at 1.97–2.29 Å
O ×2 at 0.8408 0.1989 0.2900; neighbours 1 P at 1.56 Å, 2 Mn at 2.04–2.29 Å, 1 Li at 2.12 Å
Volume 270.3 Å³ per formula unit, formation energy -2.438 eV/atom